Crystal structure (computed, from a machine-learned potential, ±0.03 eV/atom)

### Mg6CuMnO8
Space group P4/mmm (No. 123), 16 atoms in the conventional cell
Cell: a = 4.189 Å, c = 8.565 Å
Mg ×1 at 0.0000 0.0000 0.5000; neighbours 6 O at 2.09 Å
Mg ×1 at 0.5000 0.5000 0.5000; neighbours 6 O at 2.07–2.09 Å
Mg ×4 at 0.5000 0.0000 0.7461; neighbours 6 O at 2.09–2.17 Å
Mn ×1 at 0.0000 0.0000 0.0000; neighbours 6 O at 2.09–2.18 Å
Cu ×1 at 0.5000 0.5000 0.0000; neighbours 6 O at 2.09–2.21 Å
O ×2 at 0.0000 0.0000 0.7452; neighbours 5 Mg at 2.09 Å, 1 Mn at 2.18 Å
O ×2 at 0.5000 0.5000 0.7419; neighbours 5 Mg at 2.07–2.09 Å, 1 Cu at 2.21 Å
O ×2 at 0.5000 0.0000 0.0000; neighbours 2 Cu at 2.09 Å, 2 Mn at 2.09 Å, 2 Mg at 2.17 Å
O ×2 at 0.5000 0.0000 0.5000; neighbours 6 Mg at 2.09 Å
Volume 150.3 Å³ per formula unit, formation energy −2.670 eV/atom
Same arrangement of atoms: SrMg6HfO8, LiMg6CoO8, Mg6FeTiO8, Mg6CoYO8


Crystal structures (±0.7 kcal/mol per atom)

### MgCu2Mn4O8
Space group P-1 (No. 2), 15 atoms in the conventional cell
Cell: a = 5.944 Å, b = 5.960 Å, c = 6.216 Å, α = 93.00 °, β = 115.23 °, γ = 119.45 °
Mg ×1 at 0.5000 0.0000 0.5000; neighbours 6 O at 2.10–2.12 Å
Mn ×1 at 0.0000 0.0000 0.5000; neighbours 6 O at 1.89–1.93 Å
Mn ×1 at 0.5000 0.5000 0.5000; neighbours 6 O at 1.92–2.23 Å
Mn ×1 at 0.5000 0.5000 0.0000; neighbours 6 O at 2.17–2.35 Å
Mn ×1 at 0.0000 0.5000 0.5000; neighbours 6 O at 1.92–2.17 Å
Cu ×2 at 0.9388 0.1874 0.9931; neighbours 2 O at 1.82–1.85 Å
O ×2 at 0.5639 0.7550 0.3118; neighbours 3 Mn at 1.93–2.17 Å, 1 Mg at 2.10 Å
O ×2 at 0.9971 0.2349 0.3085; neighbours 1 Cu at 1.82 Å, 3 Mn at 1.89–2.23 Å
O ×2 at 0.4372 0.7062 0.6876; neighbours 3 Mn at 1.92–2.35 Å, 1 Mg at 2.12 Å
O ×2 at 0.9762 0.2204 0.7142; neighbours 1 Cu at 1.85 Å, 3 Mn at 1.92–2.35 Å, 1 Mg at 2.11 Å
Volume 163.6 Å³ per formula unit, formation energy -632 kcal/mol

### MgCuMn5O12
Space group Cm (No. 8), 38 atoms in the conventional cell
Cell: a = 5.008 Å, b = 8.539 Å, c = 9.416 Å, β = 100.84 °
Mg ×2 at 0.0894 0.0000 0.2443; neighbours 6 O at 2.09–2.15 Å
Mn ×4 at 0.5018 0.3342 0.5134; neighbours 6 O at 1.85–1.99 Å
Mn ×4 at 0.5007 0.8331 0.9946; neighbours 6 O at 1.87–1.95 Å
Mn ×2 at 0.5063 0.0000 0.5195; neighbours 6 O at 1.89–2.16 Å
Cu ×2 at 0.9898 0.0000 0.9647; neighbours 6 O at 1.94–2.06 Å
O ×4 at 0.3750 0.3374 0.1002; neighbours 2 Mn at 1.93–1.95 Å, 1 Cu at 2.04 Å, 1 Mg at 2.09 Å
O ×4 at 0.6455 0.3182 0.8865; neighbours 2 Mn at 1.87 Å, 1 Cu at 1.94 Å
O ×4 at 0.2916 0.1606 0.4047; neighbours 3 Mn at 1.93–1.99 Å, 1 Mg at 2.15 Å
O ×4 at 0.7105 0.1699 0.6131; neighbours 3 Mn at 1.88–1.89 Å
O ×2 at 0.1740 0.0000 0.6203; neighbours 3 Mn at 1.85–2.07 Å
O ×2 at 0.3627 0.0000 0.1007; neighbours 2 Mn at 1.94 Å, 1 Cu at 2.06 Å, 1 Mg at 2.10 Å
O ×2 at 0.5993 0.0000 0.8858; neighbours 2 Mn at 1.87 Å, 1 Cu at 1.96 Å
O ×2 at 0.8289 0.0000 0.3959; neighbours 3 Mn at 1.90–2.16 Å, 1 Mg at 2.11 Å
Volume 197.7 Å³ per formula unit, formation energy -768 kcal/mol

### MgCu2Mn4P6O24
Space group P1 (No. 1), 37 atoms in the conventional cell
Cell: a = 8.114 Å, b = 8.119 Å, c = 8.572 Å, α = 113.24 °, β = 97.07 °, γ = 116.70 °
Mg ×1 at 0.1126 0.8936 0.6067; neighbours 7 O at 2.01–2.36 Å
Mn ×1 at 0.8631 0.2933 0.1632; neighbours 6 O at 1.87–2.42 Å
Mn ×1 at 0.6184 0.6785 0.3291; neighbours 6 O at 1.84–2.48 Å
Mn ×1 at 0.3881 0.3386 0.6862; neighbours 5 O at 1.83–2.02 Å
Mn ×1 at 0.1384 0.7027 0.8391; neighbours 6 O at 1.84–2.50 Å
Cu ×1 at 0.0013 0.0063 0.0057; neighbours 4 O at 1.94–2.05 Å
Cu ×1 at 0.5089 0.0023 0.4945; neighbours 4 O at 1.93–2.00 Å
P ×1 at 0.2610 0.5521 0.4743; neighbours 4 O at 1.51–1.55 Å
P ×1 at 0.9601 0.2044 0.7455; neighbours 4 O at 1.52–1.56 Å
P ×1 at 0.5748 0.7956 0.0351; neighbours 4 O at 1.51–1.55 Å
P ×1 at 0.4311 0.2097 0.9709; neighbours 4 O at 1.49–1.59 Å
P ×1 at 0.0372 0.7724 0.2436; neighbours 4 O at 1.51–1.56 Å
P ×1 at 0.7300 0.4519 0.5212; neighbours 4 O at 1.49–1.57 Å
O ×1 at 0.6205 0.5251 0.4388; neighbours 1 P at 1.51 Å, 1 Mn at 1.84 Å
O ×1 at 0.4235 0.3960 0.0899; neighbours 1 P at 1.49 Å, 1 Mn at 2.05 Å
O ×1 at 0.1019 0.3480 0.2952; neighbours 1 P at 1.53 Å, 1 Mn at 1.88 Å
O ×1 at 0.8909 0.7757 0.3441; neighbours 1 P at 1.55 Å, 1 Mn at 1.95 Å, 1 Mg at 2.23 Å
O ×1 at 0.1902 0.6860 0.5886; neighbours 1 P at 1.53 Å, 1 Mg at 2.01 Å, 1 Mn at 2.20 Å
O ×1 at 0.4171 0.7012 0.4256; neighbours 1 P at 1.55 Å, 1 Mn at 1.97 Å, 1 Cu at 2.00 Å
O ×1 at 0.9670 0.1742 0.9107; neighbours 1 P at 1.53 Å, 1 Cu at 1.94 Å, 1 Mn at 2.42 Å
O ×1 at 0.7576 0.0389 0.5929; neighbours 1 P at 1.52 Å, 1 Cu at 1.93 Å, 1 Mn at 2.48 Å
O ×1 at 0.6047 0.2061 0.0454; neighbours 1 P at 1.49 Å, 1 Mn at 1.87 Å
O ×1 at 0.5839 0.8280 0.2255; neighbours 1 P at 1.53 Å, 1 Mn at 1.85 Å
O ×1 at 0.2241 0.0019 0.9184; neighbours 1 P at 1.59 Å, 1 Mn at 1.98 Å, 1 Cu at 2.05 Å, 1 Mg at 2.36 Å
O ×1 at 0.9983 0.5496 0.1576; neighbours 1 P at 1.51 Å, 1 Mn at 1.89 Å
O ×1 at 0.0124 0.4283 0.7971; neighbours 1 P at 1.52 Å, 1 Mn at 1.84 Å
O ×1 at 0.7690 0.9914 0.0637; neighbours 1 P at 1.55 Å, 1 Mn at 1.96 Å, 1 Cu at 1.97 Å
O ×1 at 0.4192 0.1723 0.7750; neighbours 1 P at 1.57 Å, 1 Mn at 1.88 Å, 1 Mg at 2.21 Å
O ×1 at 0.3948 0.7921 0.9559; neighbours 1 P at 1.52 Å, 1 Mn at 1.85 Å
O ×1 at 0.2370 0.9341 0.4102; neighbours 1 P at 1.56 Å, 1 Cu at 1.97 Å, 1 Mg at 2.13 Å
O ×1 at 0.0350 0.8370 0.0997; neighbours 1 P at 1.52 Å, 1 Cu at 1.94 Å, 1 Mn at 2.50 Å
O ×1 at 0.5862 0.3031 0.5787; neighbours 1 P at 1.55 Å, 1 Cu at 2.00 Å, 1 Mn at 2.02 Å
O ×1 at 0.8008 0.3343 0.3967; neighbours 1 P at 1.49 Å, 1 Mn at 2.06 Å
O ×1 at 0.1125 0.1650 0.6712; neighbours 1 P at 1.56 Å, 1 Mn at 1.99 Å, 1 Mg at 2.05 Å
O ×1 at 0.9055 0.6649 0.6956; neighbours 1 P at 1.57 Å, 1 Mn at 1.95 Å, 1 Mg at 2.34 Å
O ×1 at 0.5782 0.6032 0.9155; neighbours 1 P at 1.51 Å, 1 Mn at 1.95 Å
O ×1 at 0.3464 0.4858 0.5870; neighbours 1 P at 1.51 Å, 1 Mn at 1.83 Å
Volume 431.4 Å³ per formula unit, formation energy -1918 kcal/mol